# SnI3 polymorphs (calculated, ±0.6 kcal/mol)

1) P1, 220.4 Å³ per formula unit, energy above the lowest 11.1 kcal/mol; a = 5.363 Å, b = 6.418 Å, c = 6.428 Å, α = 95.1 °, β = 90.0 °, γ = 90.2 °
   Sn (1.000, 0.930, 0.067): 6 I at 2.71–3.83 Å
   I (0.999, 0.508, 0.994): 2 Sn at 2.71–3.78 Å
   I (0.500, 0.040, 0.952): 2 Sn at 2.89 Å
   I (0.002, 0.021, 0.487): 2 Sn at 2.71–3.83 Å

2) C2, 159.4 Å³ per formula unit, energy above the lowest 0.0 kcal/mol; a = 7.285 Å, b = 12.725 Å, c = 7.330 Å, β = 110.2 °
   Sn (0.500, 0.791, 0.000): 6 I at 2.82–2.93 Å
   Sn (0.500, 0.953, 0.500): 6 I at 2.96–3.17 Å
   I (0.751, 0.950, 0.233): 2 Sn at 2.87–3.11 Å
   I (0.746, 0.790, 0.758): 2 Sn at 2.93–2.96 Å
   I (0.245, 0.138, 0.244): 2 Sn at 2.82–3.17 Å

* * *

# BaSrI4 polymorphs (±7 meV/atom)

1) P-1, 291.5 Å³ per formula unit, energy above the lowest 29 meV/atom; a = 10.011 Å, b = 10.764 Å, c = 10.826 Å, α = 88.2 °, β = 89.7 °, γ = 90.0 °
   Ba: 6 I at 3.39–3.43 Å
   Sr: 6 I at 3.25–3.28 Å
   I: 1 to 2 Sr at 3.25–3.28 Å, 1 to 2 Ba at 3.39–3.43 Å

2) P2_1, 267.1 Å³ per formula unit, energy above the lowest 35 meV/atom; a = 6.605 Å, b = 17.665 Å, c = 9.159 Å, β = 91.4 °
   Ba: 7 I at 3.31–3.82 Å
   Sr: 7 I at 3.25–3.53 Å
   I: 1 to 2 Ba at 3.31–3.82 Å, 1 to 2 Sr at 3.25–3.53 Å

3) Pbcn, 273.8 Å³ per formula unit, energy above the lowest 83 meV/atom; a = 8.158 Å, b = 13.955 Å, c = 9.621 Å
   Ba: 6 I at 3.39–3.64 Å
   Sr: 6 I at 3.22–3.30 Å
   I: 1 to 2 Sr at 3.22–3.30 Å, 1 to 2 Ba at 3.39–3.64 Å

4) R-3m, 261.8 Å³ per formula unit, energy above the lowest 0 meV/atom; a = 5.708 Å, c = 27.829 Å
   Ba: 8 I at 3.52–3.56 Å
   Sr: 8 I at 3.40–3.47 Å
   I: 1 to 3 Sr at 3.40–3.47 Å, 1 to 3 Ba at 3.52–3.56 Å

5) Pbcn, 293.6 Å³ per formula unit, energy above the lowest 24 meV/atom; a = 7.415 Å, b = 19.388 Å, c = 8.169 Å
   Ba: 6 I at 3.41–3.43 Å
   Sr: 6 I at 3.24 Å
   I: 1 to 2 Sr at 3.24 Å, 1 to 2 Ba at 3.41–3.43 Å

6) C2/c, 255.9 Å³ per formula unit, energy above the lowest 15 meV/atom; a = 10.619 Å, b = 14.699 Å, c = 8.271 Å, β = 127.6 °
   Ba: 8 I at 3.48–3.59 Å
   Sr: 8 I at 3.38–3.46 Å
   I: 2 Sr at 3.38–3.46 Å, 2 Ba at 3.48–3.59 Å

7) Pnma, 304.3 Å³ per formula unit, energy above the lowest 40 meV/atom; a = 10.119 Å, b = 10.974 Å, c = 10.962 Å
   Ba: 6 I at 3.39 Å
   Sr: 6 I at 3.24–3.29 Å
   I: 1 to 2 Sr at 3.24–3.29 Å, 1 to 2 Ba at 3.39 Å

8) Cc, 257.3 Å³ per formula unit, energy above the lowest 20 meV/atom; a = 15.980 Å, b = 24.188 Å, c = 8.751 Å, β = 114.1 °
   Ba: 7 to 8 I at 3.33–3.98 Å
   Sr: 7 to 8 I at 3.20–3.88 Å
   I: 1 to 3 Sr at 3.20–3.88 Å, 0 to 3 Ba at 3.33–3.98 Å

* * *

# SrI2 polymorphs

a) Pbca, 122.0 Å³ per formula unit, energy above the lowest 6 meV/atom; a = 7.859 Å, b = 15.172 Å, c = 8.189 Å
   Sr (0.225, 0.610, 0.551): 7 I at 3.26–3.40 Å
   I (0.339, 0.702, 0.895): 3 Sr at 3.26–3.36 Å
   I (0.494, 0.465, 0.732): 4 Sr at 3.33–3.40 Å
b) Pnma, 125.1 Å³ per formula unit, energy above the lowest 0 meV/atom; a = 12.241 Å, b = 4.902 Å, c = 8.342 Å
   Sr (0.670, 0.250, 0.131): 7 I at 3.28–3.40 Å
   I (0.893, 0.250, 0.374): 4 Sr at 3.34–3.40 Å
   I (0.880, 0.250, 0.881): 3 Sr at 3.28–3.31 Å
c) P4_2/mnm, 142.0 Å³ per formula unit, energy above the lowest 38 meV/atom; a = 7.611 Å, c = 4.903 Å
   Sr (0.500, 0.500, 0.000): 6 I at 3.25 Å
   I (0.802, 0.802, 0.000): 3 Sr at 3.25 Å